Crystal structure (computed, ±0.05 eV per atom)

### HoCuIn
Space group P-62m (No. 189), 9 atoms in the conventional cell
Cell: a = 7.359 Å, c = 3.887 Å
Ho ×3 at 0.0000 0.5900 0.0000; neighbours 5 Cu at 2.95–3.02 Å, 6 In at 3.14–3.28 Å, 6 Ho at 3.85–3.89 Å
In ×3 at 0.7453 0.7453 0.5000; neighbours 4 Cu at 2.70–2.79 Å, 6 Ho at 3.14–3.28 Å, 2 In at 3.25 Å
Cu ×2 at 0.3333 0.6667 0.5000; neighbours 3 In at 2.79 Å, 6 Ho at 2.95 Å
Cu ×1 at 0.0000 0.0000 0.0000; neighbours 6 In at 2.70 Å, 3 Ho at 3.02 Å
Volume 60.8 Å³ per formula unit, formation energy -1.55 eV per formula unit
Same arrangement of atoms: NdPdIn, DyCuCd, PrCuCd, HoPtIn